Reaction energies between solids at 0 K (computed)

4 YN + 3 ZrO2 → 2 Y2O3 + Zr3N4   -198 ± 60 kJ/mol
Rb2S + CaSe → Rb2Se + CaS   -39 ± 14 kJ/mol
2 MgBr2 + ZrCl4 → 2 MgCl2 + ZrBr4   28 ± 8 kJ/mol
4 ScBr3 + 3 ZrSe2 → 2 Sc2Se3 + 3 ZrBr4   174 ± 70 kJ/mol
Li2Te + K2Se → Li2Se + K2Te   -45 ± 17 kJ/mol
3 Ag2S + Ga2O3 → 3 Ag2O + Ga2S3   665 ± 30 kJ/mol
Na2S + SrSe → Na2Se + SrS   -16 ± 14 kJ/mol
3 CdCl2 + 2 LaF3 → 3 CdF2 + 2 LaCl3   365 ± 12 kJ/mol
AlBr3 + LaF3 → AlF3 + LaBr3   -178 ± 6 kJ/mol
2 K3N + 3 SrSe → 3 K2Se + Sr3N2   -391 ± 50 kJ/mol

* * *

2 YN + Gd2O3 ⟶ Y2O3 + 2 GdN   −4 ± 7 kcal/mol
3 Li2Te + Sc2Se3 ⟶ 3 Li2Se + Sc2Te3   10 ± 10 kcal/mol
2 CaSe + HfTe2 ⟶ 2 CaTe + HfSe2   1 ± 5 kcal/mol

* * *

Polymorphs of YN3O14 (±12 kJ/mol)

1) P-1, 244.8 Å³ per formula unit, energy above the lowest 3.9 kJ/mol
   Y: 9 O at 2.32–2.57 Å
   N: 3 O at 1.19–1.32 Å
   O: 0 to 1 N at 1.19–1.32 Å, 0 to 2 Y at 2.32–2.57 Å, 0 to 2 O at 1.21–1.29 Å
2) P-1, 240.1 Å³ per formula unit, energy above the lowest 0.0 kJ/mol
   Y: 9 O at 2.32–2.54 Å
   N: 3 O at 1.19–1.32 Å
   O: 0 to 1 N at 1.19–1.32 Å, 0 to 2 Y at 2.32–2.54 Å, 0 to 2 O at 1.21–1.29 Å

* * *

Polymorphs of YNO4 (±4 kJ/mol)

1) Aem2, 73.0 Å³ per formula unit, energy above the lowest 17.3 kJ/mol; a = 9.722 Å, b = 5.409 Å, c = 5.555 Å
   Y (0.116, 0.750, 0.046): 8 O at 2.21–2.54 Å
   N (0.660, 0.750, 0.912): 3 O at 1.19–1.29 Å
   O (0.000, 0.500, 0.788): 4 Y at 2.21–2.27 Å
   O (0.556, 0.750, 0.026): 1 N at 1.19 Å
   O (0.279, 0.449, 0.843): 1 N at 1.29 Å, 2 Y at 2.53 Å
2) Pcca, 69.2 Å³ per formula unit, energy above the lowest 0.0 kJ/mol; a = 5.438 Å, b = 9.356 Å, c = 5.439 Å
   Y (0.000, 0.380, 0.750): 8 O at 2.19–2.56 Å
   N (0.000, 0.850, 0.750): 3 O at 1.19–1.29 Å
   O (0.000, 0.977, 0.750): 1 N at 1.19 Å
   O (0.142, 0.777, 0.608): 1 N at 1.29 Å, 2 Y at 2.56 Å
   O (0.250, 0.500, 0.490): 4 Y at 2.19–2.26 Å